# Crystal structure (computed, machine-learned potential, ±5 kJ/mol per atom)

### Sc3Mo2Ge4
Space group Pnma (No. 62), 36 atoms in the conventional cell
Cell: a = 6.800 Å, b = 13.058 Å, c = 6.932 Å
Sc ×4 at 0.3303 0.7500 0.0075; neighbours 6 Ge at 2.68–2.76 Å, 4 Mo at 3.00–3.02 Å, 4 Sc at 3.29–3.32 Å
Sc ×8 at 0.4934 0.9070 0.6730; neighbours 7 Ge at 2.76–2.93 Å, 5 Mo at 3.18–3.69 Å, 6 Sc at 3.29–4.10 Å
Ge ×4 at 0.1954 0.7500 0.6388; neighbours 1 Ge at 2.51 Å, 6 Sc at 2.68–2.89 Å, 2 Mo at 2.74 Å
Ge ×4 at 0.4530 0.7500 0.3792; neighbours 1 Ge at 2.51 Å, 4 Mo at 2.59–2.64 Å, 4 Sc at 2.68–2.90 Å
Ge ×8 at 0.3222 0.9607 0.0381; neighbours 3 Mo at 2.55–2.68 Å, 1 Ge at 2.68 Å, 5 Sc at 2.76–2.93 Å
Mo ×8 at 0.8446 0.3775 0.6729; neighbours 6 Ge at 2.55–2.74 Å, 7 Sc at 3.00–3.69 Å, 3 Mo at 3.33–3.56 Å
Volume 153.9 Å³ per formula unit, formation energy -564 kJ/mol